Relaxed crystal structure (computed, from a machine-learned potential, ±0.05 eV/atom)

La16Al13
Space group P-62m (No. 189), 29 atoms in the conventional cell
Cell: a = 9.126 Å, c = 11.181 Å
La ×3 at 0.0000 0.2590 0.0000; neighbours 6 Al at 3.25–3.54 Å, 12 La at 3.61–5.10 Å
La ×6 at 0.6133 0.0000 0.1633; neighbours 6 Al at 3.31–3.62 Å, 11 La at 3.43–4.90 Å
La ×4 at 0.3333 0.6667 0.6627; neighbours 7 Al at 3.28–3.77 Å, 10 La at 3.43–5.10 Å
La ×3 at 0.7705 0.0000 0.5000; neighbours 9 Al at 3.20–3.63 Å, 8 La at 3.63–4.04 Å
Al ×2 at 0.0000 0.0000 0.7646; neighbours 3 Al at 2.68 Å, 9 La at 3.54–3.63 Å
Al ×6 at 0.0000 0.2856 0.7101; neighbours 2 Al at 2.65–2.68 Å, 8 La at 3.25–3.47 Å
Al ×3 at 0.4203 0.0000 0.5000; neighbours 2 Al at 2.65 Å, 7 La at 3.20–3.33 Å
Al ×2 at 0.6667 0.3333 0.0000; neighbours 11 La at 3.37–3.77 Å
Volume 806.5 Å³ per formula unit, formation energy -0.394 eV/atom

---

Relaxed crystal structures (±0.05 eV per atom)

### LaAl
Space group Cmcm (No. 63), 16 atoms in the conventional cell
Cell: a = 9.393 Å, b = 7.754 Å, c = 5.783 Å
La ×8 at 0.8220 0.6609 0.7500; neighbours 8 Al at 3.22–3.58 Å, 9 La at 3.34–5.08 Å
Al ×4 at 0.0000 0.3023 0.7500; neighbours 2 Al at 2.75 Å, 8 La at 3.22–3.35 Å
Al ×4 at 0.0000 0.0000 0.0000; neighbours 4 Al at 2.75–2.89 Å, 8 La at 3.43–3.58 Å
Volume 52.7 Å³ per formula unit, formation energy -0.88 eV per formula unit

### La3Al
Space group P6_3/mmc (No. 194), 8 atoms in the conventional cell
Cell: a = 7.169 Å, c = 5.491 Å
La ×6 at 0.1796 0.3592 0.7500; neighbours 12 La at 3.31–4.84 Å, 4 Al at 3.34–3.59 Å
Al ×2 at 0.6667 0.3333 0.7500; neighbours 12 La at 3.34–3.59 Å
Volume 122.2 Å³ per formula unit, formation energy -0.82 eV per formula unit
Same arrangement of atoms: MgCe3

### LiLa2Al
Space group Fm-3m (No. 225), 16 atoms in the conventional cell
Cell: a = 7.645 Å
Li ×4 at 0.0000 0.0000 0.0000; neighbours 8 La at 3.31 Å
La ×8 at 0.7500 0.2500 0.7500; neighbours 4 Li at 3.31 Å, 4 Al at 3.31 Å, 6 La at 3.82 Å
Al ×4 at 0.5000 0.5000 0.5000; neighbours 8 La at 3.31 Å
Volume 111.7 Å³ per formula unit, formation energy -0.83 eV per formula unit
Same arrangement of atoms: Dy2RuZn, Lu2TlIn, Tm2CuZn, Eu2AgSn